Crystal structures (calculated, ±0.7 kcal/mol per atom)

### K2MgFe2O4
Space group Cm (No. 8), 18 atoms in the conventional cell
Cell: a = 12.640 Å, b = 3.367 Å, c = 7.857 Å, β = 112.59 °
K ×2; neighbours 6 O at 2.50–3.40 Å
K ×2; neighbours 4 O at 2.77–2.83 Å
Mg ×2; neighbours 4 O at 1.96–1.98 Å
Fe ×2; neighbours 3 O at 1.81–1.93 Å
Fe ×2; neighbours 4 O at 1.87–2.15 Å
O ×2; neighbours 2 Mg at 1.96 Å, 1 Fe at 2.15 Å, 3 K at 2.81–2.83 Å
O ×2; neighbours 1 Mg at 1.98 Å, 2 Fe at 2.01 Å, 3 K at 2.77–3.40 Å
O ×2; neighbours 2 Fe at 1.93 Å, 1 Mg at 1.98 Å, 2 K at 2.86 Å
O ×2; neighbours 2 Fe at 1.81–1.87 Å, 2 K at 2.50 Å
Volume 154.4 Å³ per formula unit, formation energy -361 kcal/mol

### Mg6AlHfO8
Space group Pm (No. 6), 16 atoms in the conventional cell
Cell: a = 3.955 Å, b = 3.956 Å, c = 11.391 Å, β = 90.12 °
Hf ×1; neighbours 4 O at 2.15 Å
Mg ×1; neighbours 5 O at 1.94–2.04 Å
Mg ×1; neighbours 5 O at 1.96–2.01 Å
Mg ×1; neighbours 4 O at 2.02–2.16 Å
Mg ×1; neighbours 5 O at 1.99–2.06 Å
Mg ×1; neighbours 4 O at 2.02–2.16 Å
Mg ×1; neighbours 5 O at 1.99–2.06 Å
Al ×1; neighbours 6 O at 1.82–1.98 Å
O ×1; neighbours 1 Al at 1.82 Å, 4 Mg at 2.16 Å
O ×1; neighbours 1 Al at 1.97 Å, 4 Mg at 1.99 Å
O ×1; neighbours 5 Mg at 1.94–2.02 Å
O ×1; neighbours 5 Mg at 1.96–2.01 Å
O ×1; neighbours 2 Al at 1.98 Å, 3 Mg at 2.04–2.06 Å
O ×1; neighbours 2 Mg at 2.01 Å, 2 Hf at 2.15 Å
O ×1; neighbours 2 Al at 1.98 Å, 3 Mg at 2.04–2.06 Å
O ×1; neighbours 2 Mg at 2.01 Å, 2 Hf at 2.15 Å
Volume 178.2 Å³ per formula unit, formation energy -1048 kcal/mol

### NaGeCPO7
Space group P-1 (No. 2), 22 atoms in the conventional cell
Cell: a = 4.764 Å, b = 6.052 Å, c = 8.874 Å, α = 87.80 °, β = 86.82 °, γ = 86.12 °
Na ×2; neighbours 6 O at 2.40–2.76 Å
Ge ×2; neighbours 6 O at 1.81–1.93 Å
P ×2; neighbours 4 O at 1.52 Å
C ×2; neighbours 3 O at 1.22–1.34 Å
O ×2; neighbours 1 C at 1.22 Å, 2 Na at 2.40–2.58 Å
O ×2; neighbours 1 C at 1.34 Å, 1 Ge at 1.93 Å, 2 Na at 2.44–2.76 Å
O ×2; neighbours 1 C at 1.31 Å, 1 Ge at 1.89 Å
O ×2; neighbours 1 P at 1.53 Å, 1 Ge at 1.88 Å, 1 Na at 2.40 Å
O ×2; neighbours 1 P at 1.53 Å, 1 Ge at 1.88 Å, 1 Na at 2.57 Å
O ×2; neighbours 1 P at 1.52 Å, 1 Ge at 1.81 Å
O ×2; neighbours 1 P at 1.53 Å, 1 Ge at 1.84 Å
Volume 127.3 Å³ per formula unit, formation energy -525 kcal/mol

### BeCl2
Space group I-43m (No. 217), 36 atoms in the conventional cell
Cell: a = 9.657 Å
Be ×12; neighbours 4 Cl at 2.02 Å
Cl ×24; neighbours 2 Be at 2.02 Å
Volume 75.1 Å³ per formula unit, formation energy -118 kcal/mol

---

Crystal structures (±0.05 eV per atom)

### EuEr2Se4
Space group Pnma (No. 62), 28 atoms in the conventional cell
Cell: a = 12.355 Å, b = 4.092 Å, c = 14.745 Å
Eu ×4 at 0.7591 0.7500 0.8363; neighbours 8 Se at 3.16–3.39 Å
Er ×4 at 0.4166 0.7500 0.4008; neighbours 6 Se at 2.77–2.85 Å
Er ×4 at 0.4353 0.7500 0.8889; neighbours 6 Se at 2.79–2.85 Å
Se ×4 at 0.2059 0.7500 0.3258; neighbours 3 Er at 2.83–2.85 Å, 2 Eu at 3.18 Å
Se ×4 at 0.1304 0.7500 0.0292; neighbours 3 Er at 2.84 Å, 2 Eu at 3.16 Å
Se ×4 at 0.5255 0.7500 0.7158; neighbours 3 Er at 2.77–2.79 Å, 2 Eu at 3.38 Å
Se ×4 at 0.4103 0.7500 0.0778; neighbours 3 Er at 2.80–2.84 Å, 2 Eu at 3.19 Å
Volume 186.4 Å³ per formula unit, formation energy −15.83 eV per formula unit

### MgCo3TiO8
Space group Cm (No. 8), 26 atoms in the conventional cell
Cell: a = 9.666 Å, b = 5.661 Å, c = 6.855 Å, β = 134.73 °
Mg ×2 at 0.2510 0.0000 0.4928; neighbours 6 O at 2.07–2.20 Å
Ti ×2 at 0.4681 0.5000 0.9258; neighbours 6 O at 1.83–2.08 Å
Co ×4 at 0.7580 0.2523 0.0059; neighbours 6 O at 1.85–1.96 Å
Co ×2 at 0.0214 0.5000 0.0294; neighbours 6 O at 1.83–1.94 Å
O ×4 at 0.1912 0.7616 0.2077; neighbours 2 Co at 1.89 Å, 1 Ti at 2.08 Å, 1 Mg at 2.09 Å
O ×2 at 0.4427 0.5000 0.1948; neighbours 2 Co at 1.91 Å, 1 Ti at 2.02 Å, 1 Mg at 2.12 Å
O ×2 at 0.9338 0.5000 0.1953; neighbours 3 Co at 1.83–1.85 Å
O ×2 at 0.5714 0.0000 0.8083; neighbours 3 Co at 1.89–1.92 Å, 1 Mg at 2.20 Å
O ×4 at 0.3144 0.2289 0.7823; neighbours 1 Ti at 1.86 Å, 2 Co at 1.94 Å, 1 Mg at 2.07 Å
O ×2 at 0.0763 0.0000 0.7888; neighbours 1 Ti at 1.83 Å, 2 Co at 1.89 Å
Volume 133.2 Å³ per formula unit, formation energy −24.32 eV per formula unit

### Ca5Fe2N4
Space group P4/ncc (No. 130), 44 atoms in the conventional cell, origin choice 2
Cell: a = 8.001 Å, c = 12.519 Å
Ca ×4 at 0.2500 0.2500 0.3544; neighbours 4 N at 2.64 Å
Ca ×16 at 0.6321 0.0757 0.4107; neighbours 4 N at 2.39–2.57 Å
Fe ×8 at 0.5965 0.4035 0.2500; neighbours 2 N at 1.86 Å
N ×16 at 0.1371 0.5539 0.3939; neighbours 1 Fe at 1.86 Å, 5 Ca at 2.39–2.64 Å
Volume 200.4 Å³ per formula unit, formation energy −7.50 eV per formula unit
Same arrangement of atoms: Ca5Os2N4, Ca5Cu2N4, Ca5Co2N4, Sr5Fe2N4

### MnSbO4
Space group P1 (No. 1), 24 atoms in the conventional cell
Cell: a = 5.538 Å, b = 7.811 Å, c = 7.821 Å, α = 104.50 °, β = 110.65 °, γ = 100.47 °
Mn ×1 at 0.9819 0.0073 0.4993; neighbours 6 O at 1.89–2.14 Å
Mn ×1 at 0.5206 0.4917 0.2506; neighbours 6 O at 1.88–2.14 Å
Mn ×1 at 0.0235 0.9944 0.0037; neighbours 6 O at 1.89–2.14 Å
Mn ×1 at 0.4788 0.5044 0.7485; neighbours 6 O at 1.90–2.15 Å
Sb ×1 at 0.3806 0.8796 0.8120; neighbours 6 O at 1.93–2.02 Å
Sb ×1 at 0.8668 0.3773 0.5644; neighbours 6 O at 1.93–1.99 Å
Sb ×1 at 0.3691 0.8705 0.3130; neighbours 6 O at 1.94–2.02 Å
Sb ×1 at 0.8822 0.3735 0.0606; neighbours 6 O at 1.91–2.01 Å
O ×1 at 0.6656 0.7616 0.8519; neighbours 2 Mn at 1.90–2.14 Å, 1 Sb at 1.94 Å
O ×1 at 0.1732 0.2750 0.6193; neighbours 1 Sb at 1.96 Å, 2 Mn at 1.97 Å
O ×1 at 0.6892 0.7864 0.3736; neighbours 2 Mn at 1.89–2.14 Å, 1 Sb at 1.95 Å
O ×1 at 0.1795 0.2741 0.1049; neighbours 1 Sb at 1.91 Å, 2 Mn at 2.03 Å
O ×1 at 0.0736 0.9742 0.7737; neighbours 2 Mn at 1.89–2.12 Å, 1 Sb at 1.93 Å
O ×1 at 0.5632 0.4736 0.4966; neighbours 2 Mn at 1.90–2.15 Å, 1 Sb at 1.93 Å
O ×1 at 0.0733 0.9774 0.2511; neighbours 2 Mn at 1.90–2.14 Å, 1 Sb at 1.94 Å
O ×1 at 0.5820 0.4773 0.0262; neighbours 2 Mn at 1.88–2.12 Å, 1 Sb at 1.94 Å
O ×1 at 0.6878 0.1029 0.9417; neighbours 2 Sb at 1.95–1.99 Å, 1 Mn at 2.13 Å
O ×1 at 0.1782 0.6056 0.6983; neighbours 1 Mn at 1.93 Å, 2 Sb at 1.98–2.02 Å
O ×1 at 0.6800 0.1076 0.4531; neighbours 1 Mn at 1.93 Å, 2 Sb at 1.98–2.02 Å
O ×1 at 0.1903 0.6053 0.1970; neighbours 2 Sb at 1.94–1.99 Å, 1 Mn at 2.13 Å
O ×1 at 0.2982 0.8964 0.5488; neighbours 2 Sb at 1.99 Å, 1 Mn at 2.05 Å
O ×1 at 0.8299 0.3897 0.3057; neighbours 1 Mn at 1.98 Å, 2 Sb at 1.99–2.01 Å
O ×1 at 0.3319 0.8925 0.0562; neighbours 1 Mn at 1.97 Å, 2 Sb at 2.00 Å
O ×1 at 0.8004 0.4016 0.8002; neighbours 2 Sb at 1.98–2.00 Å, 1 Mn at 2.04 Å
Volume 73.1 Å³ per formula unit, formation energy −10.40 eV per formula unit

### NaHoO2
Space group R-3m (No. 166), 12 atoms in the conventional cell
Cell: a = 3.385 Å, c = 16.464 Å
Na ×3 at 0.0000 0.0000 0.5000; neighbours 6 O at 2.51 Å
Ho ×3 at 0.3333 0.6667 0.6667; neighbours 6 O at 2.27 Å
O ×6 at 0.3333 0.6667 0.4040; neighbours 3 Ho at 2.27 Å, 3 Na at 2.51 Å
Volume 54.5 Å³ per formula unit, formation energy −12.44 eV per formula unit
Same arrangement of atoms: CaOsN2, Sm2AsSe, K2BrCl, KCeS2

### LaNbO2
Space group I-4m2 (No. 119), 32 atoms in the conventional cell
Cell: a = 6.280 Å, c = 12.371 Å
La ×8 at 0.0000 0.2460 0.6282; neighbours 6 O at 2.42–2.58 Å
Nb ×8 at 0.5000 0.7788 0.6574; neighbours 4 O at 2.19–2.20 Å, 1 Nb at 2.78 Å
O ×8 at 0.7085 0.5000 0.6641; neighbours 2 Nb at 2.19 Å, 3 La at 2.47–2.58 Å
O ×8 at 0.5000 0.2042 0.9341; neighbours 2 Nb at 2.20 Å, 3 La at 2.42–2.54 Å
Volume 61.0 Å³ per formula unit, formation energy −9.36 eV per formula unit
Same arrangement of atoms: NdNbO2, CeNbO2, SmNbO2

### TmCoC
Space group P4/mmm (No. 123), 3 atoms in the conventional cell
Cell: a = 3.467 Å, c = 3.634 Å
Tm ×1 at 0.0000 0.0000 0.0000; neighbours 4 C at 2.45 Å, 8 Co at 3.05 Å, 6 Tm at 3.47–3.63 Å
Co ×1 at 0.5000 0.5000 0.5000; neighbours 2 C at 1.82 Å, 8 Tm at 3.05 Å
C ×1 at 0.5000 0.5000 0.0000; neighbours 2 Co at 1.82 Å, 4 Tm at 2.45 Å
Volume 43.7 Å³ per formula unit, formation energy −1.03 eV per formula unit
Same arrangement of atoms: YCoC, ErCoC

### SrCaGe4O12
Space group C2 (No. 5), 36 atoms in the conventional cell
Cell: a = 6.803 Å, b = 8.084 Å, c = 7.794 Å, β = 93.88 °
Sr ×2 at 0.5000 0.4984 0.0000; neighbours 12 O at 2.44–2.91 Å
Ca ×2 at 0.5000 0.9601 0.5000; neighbours 10 O at 2.42–2.80 Å
Ge ×4 at 0.2511 0.7675 0.7829; neighbours 5 O at 1.80–1.89 Å
Ge ×4 at 0.7445 0.2036 0.2386; neighbours 5 O at 1.78–1.89 Å
O ×4 at 0.4905 0.7147 0.7105; neighbours 2 Ge at 1.81 Å, 1 Ca at 2.58 Å, 1 Sr at 2.85 Å
O ×4 at 0.5095 0.3069 0.2423; neighbours 2 Ge at 1.80 Å, 1 Sr at 2.44 Å
O ×4 at 0.7096 0.0387 0.7496; neighbours 1 Ge at 1.89 Å, 1 Ca at 2.42 Å, 1 Sr at 2.70 Å
O ×4 at 0.6920 0.9885 0.2418; neighbours 2 Ge at 1.78–1.84 Å, 1 Ca at 2.48 Å, 1 Sr at 2.91 Å
O ×4 at 0.7250 0.2486 0.4741; neighbours 1 Ge at 1.89 Å, 2 Ca at 2.53–2.80 Å
O ×4 at 0.2735 0.7523 0.0140; neighbours 2 Ge at 1.80–1.82 Å, 2 Sr at 2.57–2.72 Å
Volume 213.8 Å³ per formula unit, formation energy −30.53 eV per formula unit